# Crystal structures (calculated, ±5 kJ/mol per atom)

CoH28B12N2O30
Space group P-1 (No. 2), 73 atoms in the conventional cell
Cell: a = 7.364 Å, b = 8.745 Å, c = 10.856 Å, α = 73.38 °, β = 80.74 °, γ = 89.23 °
Co ×1 at 0.0000 0.0000 0.0000; neighbours 6 O at 2.06–2.11 Å
B ×2 at 0.6844 0.2186 0.9074; neighbours 4 O at 1.44–1.50 Å
B ×2 at 0.0084 0.3482 0.8142; neighbours 4 O at 1.44–1.51 Å
B ×2 at 0.8857 0.1386 0.7214; neighbours 4 O at 1.43–1.52 Å
B ×2 at 0.5470 0.1239 0.7499; neighbours 3 O at 1.36 Å
B ×2 at 0.7673 0.4864 0.9201; neighbours 3 O at 1.36–1.38 Å
B ×2 at 0.1288 0.3333 0.5931; neighbours 3 O at 1.35–1.37 Å
H ×2 at 0.6467 0.0049 0.0444; neighbours 1 O at 0.97 Å
H ×2 at 0.1708 0.2806 0.9564; neighbours 1 O at 0.97 Å
H ×2 at 0.0165 0.9219 0.7774; neighbours 1 O at 0.97 Å
H ×2 at 0.2829 0.1144 0.7521; neighbours 1 O at 0.96 Å
H ×2 at 0.5841 0.6211 0.9925; neighbours 1 O at 0.98 Å
H ×2 at 0.2452 0.3360 0.4176; neighbours 1 O at 0.98 Å
H ×2 at 0.5119 0.3363 0.4598; neighbours 1 N at 1.02 Å
H ×2 at 0.6942 0.2382 0.5126; neighbours 1 N at 1.03 Å
H ×2 at 0.6580 0.2571 0.3602; neighbours 1 N at 1.02 Å
H ×2 at 0.7259 0.4150 0.3964; neighbours 1 N at 1.03 Å
H ×2 at 0.9033 0.3407 0.1733; neighbours 1 O at 0.97 Å
H ×2 at 0.7746 0.2183 0.1430; neighbours 1 O at 0.97 Å
H ×2 at 0.2998 0.2500 0.2229; neighbours 1 O at 0.97 Å
H ×2 at 0.2998 0.1047 0.3409; neighbours 1 O at 0.97 Å
N ×2 at 0.6462 0.3113 0.4331; neighbours 4 H at 1.02 Å
O ×2 at 0.7350 0.0942 0.0189; neighbours 1 H at 0.97 Å, 1 B at 1.47 Å, 1 Co at 2.11 Å
O ×2 at 0.0990 0.2311 0.9094; neighbours 1 H at 0.97 Å, 1 B at 1.47 Å, 1 Co at 2.06 Å
O ×2 at 0.9499 0.0000 0.8139; neighbours 1 H at 0.97 Å, 1 B at 1.46 Å, 1 Co at 2.11 Å
O ×2 at 0.3959 0.0998 0.6988; neighbours 1 H at 0.96 Å, 1 B at 1.36 Å
O ×2 at 0.7141 0.6235 0.9525; neighbours 1 H at 0.98 Å, 1 B at 1.38 Å
O ×2 at 0.2505 0.3964 0.4802; neighbours 1 H at 0.98 Å, 1 B at 1.37 Å
O ×2 at 0.5291 0.1627 0.8645; neighbours 2 B at 1.37–1.44 Å
O ×2 at 0.6414 0.3639 0.9451; neighbours 2 B at 1.36–1.46 Å
O ×2 at 0.9440 0.4814 0.8626; neighbours 2 B at 1.36–1.45 Å
O ×2 at 0.1261 0.4065 0.6893; neighbours 2 B at 1.37–1.44 Å
O ×2 at 0.7138 0.1062 0.6809; neighbours 2 B at 1.36–1.46 Å
O ×2 at 0.0180 0.2050 0.6073; neighbours 2 B at 1.35–1.43 Å
O ×2 at 0.8443 0.2589 0.7979; neighbours 3 B at 1.50–1.52 Å
O ×2 at 0.8279 0.2428 0.2114; neighbours 2 H at 0.97 Å
O ×2 at 0.3214 0.2193 0.3120; neighbours 2 H at 0.97 Å
Volume 660.9 Å³ per formula unit, formation energy -12077 kJ/mol

NaCoH2BP2O9
Space group P2_1/c (No. 14), 64 atoms in the conventional cell
Cell: a = 6.496 Å, b = 11.264 Å, c = 9.578 Å, β = 107.33 °
Na ×4 at 0.5719 0.3125 0.5526; neighbours 6 O at 2.31–2.63 Å
Co ×4 at 0.1171 0.9248 0.4001; neighbours 6 O at 2.00–2.17 Å
B ×4 at 0.7690 0.9524 0.8499; neighbours 4 O at 1.45–1.48 Å
P ×4 at 0.9669 0.3263 0.4323; neighbours 4 O at 1.49–1.57 Å
P ×4 at 0.4239 0.0614 0.6835; neighbours 4 O at 1.50–1.58 Å
H ×4 at 0.7559 0.8279 0.2092; neighbours 1 O at 1.00 Å
H ×4 at 0.0736 0.1400 0.2708; neighbours 1 O at 0.97 Å
O ×4 at 0.1925 0.3548 0.5447; neighbours 1 B at 1.46 Å, 1 P at 1.57 Å, 1 Na at 2.49 Å
O ×4 at 0.5331 0.5494 0.2755; neighbours 1 B at 1.48 Å, 1 P at 1.57 Å, 1 Na at 2.50 Å
O ×4 at 0.8626 0.2761 0.9823; neighbours 1 P at 1.49 Å, 1 Co at 2.00 Å, 1 Na at 2.40 Å
O ×4 at 0.8007 0.5292 0.9111; neighbours 1 P at 1.51 Å, 2 Co at 2.09–2.15 Å
O ×4 at 0.9948 0.6931 0.7150; neighbours 1 P at 1.52 Å, 1 Co at 2.17 Å
O ×4 at 0.1032 0.4416 0.7504; neighbours 1 H at 0.97 Å, 1 B at 1.45 Å, 1 Co at 2.06 Å
O ×4 at 0.4297 0.6126 0.8960; neighbours 1 P at 1.50 Å, 1 Co at 2.09 Å, 1 Na at 2.31 Å
O ×4 at 0.8172 0.0658 0.9293; neighbours 1 B at 1.47 Å, 1 P at 1.55 Å, 1 Na at 2.63 Å
O ×4 at 0.6020 0.8443 0.2013; neighbours 1 H at 1.00 Å, 1 P at 1.58 Å, 1 Na at 2.38 Å
Volume 167.2 Å³ per formula unit, formation energy -3405 kJ/mol